Relaxed crystal structures (calculated, ±5 kJ/mol per atom)

SrMg6Zr
Space group P4/mmm (No. 123), 8 atoms in the conventional cell
Cell: a = 6.603 Å, c = 4.651 Å
Sr ×1 at 0.5000 0.5000 0.5000; neighbours 12 Mg at 3.30–3.44 Å, 2 Sr at 4.65 Å
Mg ×2 at 0.5000 0.0000 0.5000; neighbours 8 Mg at 3.30 Å, 2 Sr at 3.30 Å, 2 Zr at 3.30 Å
Mg ×4 at 0.2291 0.2291 0.0000; neighbours 6 Mg at 3.03–3.30 Å, 2 Zr at 3.16 Å, 2 Sr at 3.44 Å
Zr ×1 at 0.0000 0.0000 0.5000; neighbours 12 Mg at 3.16–3.30 Å
Volume 202.8 Å³ per formula unit, formation energy 45 kJ/mol
Same arrangement of atoms: KMg6Nb, SrMg6W

SrMg6Zr
Space group P-6m2 (No. 187), 8 atoms in the conventional cell
Cell: a = 6.653 Å, c = 5.168 Å
Sr ×1 at 0.6667 0.3333 0.5000; neighbours 12 Mg at 3.29–3.33 Å
Mg ×3 at 0.4900 0.9801 0.0000; neighbours 6 Mg at 3.13–3.21 Å, 2 Sr at 3.29 Å, 2 Zr at 3.33 Å
Mg ×3 at 0.1602 0.3204 0.5000; neighbours 2 Zr at 3.18 Å, 8 Mg at 3.20–3.45 Å, 2 Sr at 3.33 Å
Zr ×1 at 0.0000 0.0000 0.0000; neighbours 12 Mg at 3.18–3.33 Å
Volume 198.1 Å³ per formula unit, formation energy 47 kJ/mol

Mg149Ta
Space group P-6m2 (No. 187), 150 atoms in the conventional cell
Cell: a = 15.881 Å, c = 15.523 Å
Mg ×6 at 0.4736 0.3333 0.0000; neighbours 11 Mg at 3.06–3.25 Å, 1 Ta at 3.07 Å
Mg ×6 at 0.0647 0.3340 0.0000; neighbours 12 Mg at 3.15–3.25 Å
Mg ×3 at 0.2664 0.5329 0.0000; neighbours 12 Mg at 3.17–3.19 Å
Mg ×3 at 0.4664 0.5336 0.0000; neighbours 12 Mg at 3.15–3.24 Å
Mg ×3 at 0.8664 0.7327 0.0000; neighbours 12 Mg at 3.16–3.23 Å
Mg ×3 at 0.0669 0.9331 0.0000; neighbours 12 Mg at 3.17–3.20 Å
Mg ×6 at 0.7310 0.4621 0.1607; neighbours 11 Mg at 3.06–3.23 Å, 1 Ta at 3.06 Å
Mg ×6 at 0.9337 0.4668 0.1664; neighbours 12 Mg at 3.15–3.18 Å
Mg ×6 at 0.7331 0.8665 0.1663; neighbours 12 Mg at 3.17–3.19 Å
Mg ×12 at 0.7335 0.6664 0.1665; neighbours 12 Mg at 3.15–3.23 Å
Mg ×2 at 0.3333 0.6667 0.1667; neighbours 12 Mg at 3.17 Å
Mg ×12 at 0.3335 0.4666 0.1669; neighbours 12 Mg at 3.17 Å
Mg ×6 at 0.9335 0.8669 0.1669; neighbours 12 Mg at 3.17 Å
Mg ×12 at 0.6670 0.5328 0.3314; neighbours 12 Mg at 3.15–3.23 Å
Mg ×12 at 0.0664 0.3333 0.3332; neighbours 12 Mg at 3.17–3.18 Å
Mg ×6 at 0.2666 0.5333 0.3335; neighbours 12 Mg at 3.17 Å
Mg ×2 at 0.6667 0.3333 0.3337; neighbours 12 Mg at 3.16–3.22 Å
Mg ×6 at 0.0666 0.5333 0.3339; neighbours 12 Mg at 3.16–3.18 Å
Mg ×6 at 0.8668 0.7336 0.3336; neighbours 12 Mg at 3.16–3.18 Å
Mg ×6 at 0.8667 0.9333 0.3336; neighbours 12 Mg at 3.17 Å
Mg ×3 at 0.9327 0.4663 0.5000; neighbours 12 Mg at 3.17–3.20 Å
Mg ×3 at 0.7334 0.4669 0.5000; neighbours 12 Mg at 3.17–3.19 Å
Mg ×6 at 0.3335 0.4670 0.5000; neighbours 12 Mg at 3.16–3.18 Å
Mg ×6 at 0.9332 0.6662 0.5000; neighbours 12 Mg at 3.17–3.20 Å
Mg ×1 at 0.3333 0.6667 0.5000; neighbours 12 Mg at 3.17 Å
Mg ×3 at 0.9332 0.8665 0.5000; neighbours 12 Mg at 3.16–3.18 Å
Mg ×3 at 0.1335 0.8665 0.5000; neighbours 12 Mg at 3.17 Å
Ta ×1 at 0.6667 0.3333 0.0000; neighbours 12 Mg at 3.06 Å
Volume 3390.4 Å³ per formula unit, formation energy 154 kJ/mol
Same arrangement of atoms: Mg149Nb, Mg149Zn, Mg149Th, Mg149Hf

MgTa3
Space group Fm-3m (No. 225), 16 atoms in the conventional cell
Cell: a = 6.617 Å
Mg ×4 at 0.5000 0.5000 0.0000; neighbours 14 Ta at 2.87–3.31 Å
Ta ×8 at 0.7500 0.7500 0.2500; neighbours 10 Ta at 2.87–3.31 Å, 4 Mg at 2.87 Å
Ta ×4 at 0.5000 0.0000 0.0000; neighbours 8 Ta at 2.87 Å, 6 Mg at 3.31 Å
Volume 72.4 Å³ per formula unit, formation energy 120 kJ/mol
Same arrangement of atoms: Re3Sb, NaHo3, Na3Re, Eu3V

MgTa3
Space group I4/mmm (No. 139), 8 atoms in the conventional cell
Cell: a = 4.159 Å, c = 8.440 Å
Mg ×2 at 0.0000 0.0000 0.0000; neighbours 12 Ta at 2.94–2.96 Å
Ta ×2 at 0.5000 0.5000 0.0000; neighbours 4 Mg at 2.94 Å, 12 Ta at 2.96–4.16 Å
Ta ×4 at 0.0000 0.5000 0.2500; neighbours 14 Ta at 2.94–4.22 Å, 4 Mg at 2.96 Å
Volume 73.0 Å³ per formula unit, formation energy 119 kJ/mol
Same arrangement of atoms: Pm3Hf, Nd3Hf, Ac3V, Ta3Cu

MgTa
Space group Pmma (No. 51), 4 atoms in the conventional cell
Cell: a = 4.860 Å, b = 2.855 Å, c = 5.467 Å
Mg ×2 at 0.7500 0.0000 0.3570; neighbours 4 Mg at 2.86–2.89 Å, 8 Ta at 2.98–3.19 Å
Ta ×2 at 0.2500 0.5000 0.1219; neighbours 8 Ta at 2.77–3.98 Å, 8 Mg at 2.98–3.19 Å
Volume 37.9 Å³ per formula unit, formation energy 70 kJ/mol

MgTaZn
Space group F-43m (No. 216), 12 atoms in the conventional cell
Cell: a = 6.117 Å
Mg ×4 at 0.7500 0.2500 0.2500; neighbours 4 Zn at 2.65 Å, 6 Ta at 3.06 Å
Ta ×4 at 0.2500 0.7500 0.7500; neighbours 4 Zn at 2.65 Å, 6 Mg at 3.06 Å
Zn ×4 at 0.0000 0.0000 0.0000; neighbours 4 Mg at 2.65 Å, 4 Ta at 2.65 Å
Volume 57.2 Å³ per formula unit, formation energy 203 kJ/mol
Same arrangement of atoms: CoMnSe, HfRuSb, NaScSn, LiCaAs

MgTb2
Space group I4/mmm (No. 139), 6 atoms in the conventional cell
Cell: a = 3.644 Å, c = 12.920 Å
Tb ×4 at 0.0000 0.0000 0.6579; neighbours 4 Mg at 3.29 Å, 9 Tb at 3.51–4.08 Å
Mg ×2 at 0.0000 0.0000 0.0000; neighbours 8 Tb at 3.29 Å
Volume 85.8 Å³ per formula unit, formation energy -17 kJ/mol
Same arrangement of atoms: Zr2Zn, MgPm2, Ba2Cd, Hf2Zn

### MgTb3
Space group P6_3/mmc (No. 194), 8 atoms in the conventional cell
Cell: a = 6.953 Å, c = 5.584 Å
Tb ×6 at 0.3387 0.1694 0.7500; neighbours 4 Mg at 3.42–3.48 Å, 8 Tb at 3.42–3.53 Å
Mg ×2 at 0.3333 0.6667 0.7500; neighbours 12 Tb at 3.42–3.48 Å
Volume 116.9 Å³ per formula unit, formation energy -2 kJ/mol

---

### MgTb
Space group Pm-3m (No. 221), 2 atoms in the conventional cell
Cell: a = 3.775 Å
Tb ×1 at 0.0000 0.0000 0.0000; neighbours 8 Mg at 3.27 Å, 6 Tb at 3.77 Å
Mg ×1 at 0.5000 0.5000 0.5000; neighbours 8 Tb at 3.27 Å
Volume 53.8 Å³ per formula unit, formation energy -21 kJ/mol

---

### MgTb5
Space group Amm2 (No. 38), 12 atoms in the conventional cell
Cell: a = 5.627 Å, b = 3.557 Å, c = 18.031 Å
Tb ×2 at 0.0000 0.0000 0.9991; neighbours 12 Tb at 3.47–3.56 Å
Tb ×2 at 0.0000 0.5000 0.8287; neighbours 10 Tb at 3.43–4.75 Å, 4 Mg at 3.45 Å
Tb ×2 at 0.0000 0.0000 0.6659; neighbours 10 Tb at 3.43–3.56 Å, 2 Mg at 3.47 Å
Tb ×2 at 0.5000 0.5000 0.9446; neighbours 10 Tb at 3.47–3.57 Å, 2 Mg at 3.48 Å
Tb ×2 at 0.5000 0.5000 0.6165; neighbours 2 Mg at 3.42 Å, 12 Tb at 3.45–4.75 Å
Mg ×2 at 0.5000 0.0000 0.7787; neighbours 10 Tb at 3.42–3.48 Å
Volume 180.5 Å³ per formula unit, formation energy 3 kJ/mol

---

### MgTbTl2
Space group Fm-3m (No. 225), 16 atoms in the conventional cell
Cell: a = 7.341 Å
Tb ×4 at 0.5000 0.5000 0.0000; neighbours 8 Tl at 3.18 Å, 6 Mg at 3.67 Å
Mg ×4 at 0.0000 0.0000 0.5000; neighbours 8 Tl at 3.18 Å, 6 Tb at 3.67 Å
Tl ×8 at 0.2500 0.7500 0.7500; neighbours 4 Mg at 3.18 Å, 4 Tb at 3.18 Å
Volume 98.9 Å³ per formula unit, formation energy -129 kJ/mol

---

### Mg3Tc
Space group I4/mmm (No. 139), 8 atoms in the conventional cell
Cell: a = 4.057 Å, c = 8.554 Å
Mg ×2 at 0.5000 0.5000 0.0000; neighbours 4 Tc at 2.87 Å, 8 Mg at 2.95 Å
Mg ×4 at 0.0000 0.5000 0.2500; neighbours 8 Mg at 2.87–2.95 Å, 4 Tc at 2.95 Å
Tc ×2 at 0.5000 0.5000 0.5000; neighbours 12 Mg at 2.87–2.95 Å
Volume 70.4 Å³ per formula unit, formation energy 97 kJ/mol

---

### MgZr2Tc
Space group Imm2 (No. 44), 8 atoms in the conventional cell
Cell: a = 3.373 Å, b = 4.740 Å, c = 9.809 Å
Mg ×2 at 0.0000 0.0000 0.5968; neighbours 4 Tc at 2.80–3.57 Å, 8 Zr at 2.97–3.23 Å, 2 Mg at 3.37 Å
Zr ×2 at 0.5000 0.5000 0.6576; neighbours 4 Tc at 2.67–3.69 Å, 4 Mg at 2.97 Å, 6 Zr at 3.20–3.37 Å
Zr ×2 at 0.0000 0.5000 0.3772; neighbours 4 Tc at 2.91 Å, 4 Mg at 3.20–3.23 Å, 6 Zr at 3.20–3.37 Å
Tc ×2 at 0.5000 0.0000 0.3690; neighbours 8 Zr at 2.67–3.69 Å, 4 Mg at 2.80–3.57 Å, 2 Tc at 3.37 Å
Volume 78.4 Å³ per formula unit, formation energy -8 kJ/mol